## Crystal structure (computed, machine-learned potential, ±0.03 eV per atom)

Cs2MgTm2W4O16
Space group P1 (No. 1), 25 atoms in the conventional cell
Cell: a = 7.368 Å, b = 7.484 Å, c = 7.727 Å, α = 91.81 °, β = 116.22 °, γ = 116.11 °
Cs ×1 at 0.7262 0.2266 0.7558
Cs ×1 at 0.2486 0.7824 0.2019
Tm ×1 at 0.7282 0.7217 0.2196
Tm ×1 at 0.2520 0.2472 0.7925
Mg ×1 at 0.8854 0.0617 0.0627
W ×1 at 0.7080 0.7127 0.6902
W ×1 at 0.3196 0.2979 0.3313
W ×1 at 0.8017 0.3092 0.2958
W ×1 at 0.2086 0.6946 0.7081
O ×1 at 0.9413 0.6377 0.7498
O ×1 at 0.0502 0.3583 0.2372
O ×1 at 0.5628 0.2431 0.3637
O ×1 at 0.4502 0.7639 0.6460
O ×1 at 0.6393 0.3913 0.0794
O ×1 at 0.3523 0.6027 0.9231
O ×1 at 0.8721 0.9516 0.6478
O ×1 at 0.1223 0.0535 0.3519
O ×1 at 0.5396 0.5909 0.3807
O ×1 at 0.4654 0.4160 0.6340
O ×1 at 0.9735 0.6275 0.4218
O ×1 at 0.0270 0.3636 0.5749
O ×1 at 0.7997 0.7811 0.9659
O ×1 at 0.1836 0.2129 0.0459
O ×1 at 0.6984 0.0276 0.1983
O ×1 at 0.3010 0.9660 0.7801
Volume 329.5 Å³ per formula unit, formation energy -64.09 eV per formula unit